Relaxed crystal structure (computed, machine-learned potential, ±0.03 eV/atom)

VO2
Space group P1 (No. 1), 36 atoms in the conventional cell
Cell: a = 5.816 Å, b = 5.857 Å, c = 13.985 Å, α = 90.20 °, β = 90.55 °, γ = 119.34 °
V ×1; neighbours 6 O at 1.66–2.12 Å, 3 V at 2.74–2.86 Å
V ×1; neighbours 6 O at 1.78–2.13 Å, 3 V at 2.86 Å
V ×1; neighbours 6 O at 1.73–2.14 Å, 1 V at 2.86 Å
V ×1; neighbours 6 O at 1.67–2.14 Å, 2 V at 2.75 Å
V ×1; neighbours 6 O at 1.74–2.10 Å, 1 V at 2.86 Å
V ×1; neighbours 6 O at 1.66–2.26 Å, 2 V at 2.74–2.76 Å
V ×1; neighbours 6 O at 1.73–2.05 Å, 2 V at 2.84–2.86 Å
V ×1; neighbours 6 O at 1.77–2.12 Å, 1 V at 2.86 Å
V ×1; neighbours 6 O at 1.82–2.23 Å, 3 V at 2.82–2.84 Å
V ×1; neighbours 6 O at 1.93–2.06 Å, 2 V at 2.81 Å
V ×1; neighbours 6 O at 1.90–2.08 Å, 2 V at 2.81 Å
V ×1; neighbours 4 O at 1.69–1.85 Å
O ×1; neighbours 2 V at 1.67–2.01 Å
O ×1; neighbours 2 V at 1.66–2.01 Å
O ×1; neighbours 3 V at 1.92 Å
O ×1; neighbours 2 V at 1.66–2.04 Å
O ×1; neighbours 3 V at 1.92–1.97 Å
O ×1; neighbours 3 V at 1.84–2.12 Å
O ×1; neighbours 4 V at 1.85–2.12 Å
O ×1; neighbours 3 V at 1.73–2.26 Å
O ×1; neighbours 3 V at 1.84–2.14 Å
O ×1; neighbours 3 V at 1.88–2.06 Å
O ×1; neighbours 3 V at 1.91–2.00 Å
O ×1; neighbours 3 V at 1.82–2.14 Å
O ×1; neighbours 3 V at 1.90–1.93 Å
O ×1; neighbours 3 V at 1.77–2.05 Å
O ×1; neighbours 3 V at 1.74–2.12 Å
O ×1; neighbours 3 V at 1.73–2.13 Å
O ×1; neighbours 3 V at 1.90–1.96 Å
O ×1; neighbours 3 V at 1.82–2.04 Å
O ×1; neighbours 3 V at 1.85–2.00 Å
O ×1; neighbours 3 V at 1.78–2.05 Å
O ×1; neighbours 3 V at 1.70–2.15 Å
O ×1; neighbours 3 V at 1.69–2.23 Å
O ×1; neighbours 3 V at 1.82–1.95 Å
O ×1; neighbours 3 V at 1.71–2.08 Å
Volume 34.6 Å³ per formula unit, formation energy -2.322 eV/atom